# Relaxed crystal structure (calculated, from a machine-learned potential, ±0.7 kcal/mol per atom)

### Fe3OF5
Space group Cm (No. 8), 36 atoms in the conventional cell
Cell: a = 9.067 Å, b = 6.741 Å, c = 7.267 Å, β = 110.11 °
Fe ×2 at 0.6802 0.0000 0.1502; neighbours 1 O at 1.82 Å, 5 F at 1.99–2.07 Å
Fe ×2 at 0.3329 0.0000 0.3152; neighbours 1 O at 1.96 Å, 5 F at 2.07–2.16 Å
Fe ×2 at 0.6659 0.0000 0.6795; neighbours 5 F at 1.99–2.19 Å, 1 O at 2.07 Å
Fe ×2 at 0.3227 0.0000 0.8430; neighbours 1 O at 1.92 Å, 5 F at 2.08–2.15 Å
Fe ×2 at 0.9986 0.0000 0.5028; neighbours 6 F at 1.95–2.08 Å
Fe ×2 at 0.0063 0.0000 0.0042; neighbours 2 O at 1.86–1.94 Å, 4 F at 1.99–2.07 Å
O ×2 at 0.2184 0.0000 0.0325; neighbours 3 Fe at 1.86–1.96 Å
O ×2 at 0.7860 0.0000 0.9785; neighbours 3 Fe at 1.82–2.07 Å
F ×4 at 0.3236 0.3083 0.3352; neighbours 3 Fe at 1.99–2.09 Å
F ×4 at 0.6648 0.2950 0.6585; neighbours 3 Fe at 1.99–2.11 Å
F ×2 at 0.9095 0.0000 0.7130; neighbours 3 Fe at 1.96–2.14 Å
F ×2 at 0.5713 0.0000 0.3587; neighbours 3 Fe at 2.07–2.19 Å
F ×2 at 0.4225 0.0000 0.6239; neighbours 3 Fe at 2.08–2.11 Å
F ×2 at 0.0897 0.0000 0.2959; neighbours 3 Fe at 1.95–2.16 Å
F ×4 at 0.5096 0.1937 0.0076; neighbours 3 Fe at 2.02–2.15 Å
Volume 104.3 Å³ per formula unit, formation energy -478 kcal/mol


# Relaxed crystal structures (±0.03 eV/atom)

### FeOF
Space group Pmn2_1 (No. 31), 6 atoms in the conventional cell
Cell: a = 3.032 Å, b = 4.600 Å, c = 4.634 Å
Fe ×2 at 0.5000 0.7099 0.0064
O ×2 at 0.5000 0.4467 0.6940
F ×2 at 0.0000 0.9501 0.7996
Volume 32.3 Å³ per formula unit, formation energy -2.102 eV/atom

---

### Fe6O7F5
Space group C2 (No. 5), 36 atoms in the conventional cell
Cell: a = 9.000 Å, b = 6.346 Å, c = 7.390 Å, β = 115.08 °
Fe ×4 at 0.3117 0.0099 0.3458
Fe ×4 at 0.6603 0.0056 0.1820
Fe ×2 at 0.5000 0.5028 0.0000
Fe ×2 at 0.5000 0.4722 0.5000
O ×4 at 0.6530 0.3091 0.1585
O ×4 at 0.7734 0.9980 0.4609
O ×4 at 0.3484 0.6990 0.8429
O ×2 at 0.5000 0.1808 0.5000
F ×4 at 0.1080 0.0026 0.7985
F ×4 at 0.4256 0.0013 0.1268
F ×2 at 0.5000 0.7936 0.5000
Volume 191.1 Å³ per formula unit, formation energy -1.940 eV/atom

---

### Fe4OF7
Space group Pm (No. 6), 24 atoms in the conventional cell
Cell: a = 6.404 Å, b = 6.668 Å, c = 7.288 Å, β = 115.59 °
Fe ×1 at 0.9942 0.0000 0.5194
Fe ×1 at 0.5114 0.0000 0.5072
Fe ×1 at 0.7458 0.5000 0.4898
Fe ×1 at 0.2508 0.5000 0.4966
Fe ×1 at 0.5008 0.0000 0.0002
Fe ×1 at 0.9931 0.0000 0.9854
Fe ×1 at 0.2652 0.5000 0.0127
Fe ×1 at 0.7408 0.5000 0.0156
O ×1 at 0.8591 0.0000 0.6918
O ×1 at 0.6159 0.5000 0.1957
F ×1 at 0.3356 0.0000 0.6965
F ×2 at 0.0119 0.7033 0.5077
F ×2 at 0.4910 0.7027 0.4905
F ×2 at 0.2562 0.7986 0.0084
F ×2 at 0.7433 0.7960 0.9888
F ×1 at 0.6710 0.0000 0.2985
F ×1 at 0.1302 0.0000 0.3038
F ×1 at 0.4146 0.5000 0.7981
F ×1 at 0.8863 0.5000 0.8049
F ×1 at 0.0806 0.5000 0.1931
Volume 140.4 Å³ per formula unit, formation energy -2.336 eV/atom

---

### Fe5O8F2
Space group P1 (No. 1), 30 atoms in the conventional cell
Cell: a = 4.591 Å, b = 7.393 Å, c = 9.636 Å, α = 68.72 °, β = 88.67 °, γ = 89.03 °
Fe ×1 at 0.5101 0.6811 0.8944
Fe ×1 at 0.4818 0.8988 0.2993
Fe ×1 at 0.5185 0.1053 0.6906
Fe ×1 at 0.4752 0.2899 0.0961
Fe ×1 at 0.4844 0.5062 0.4921
Fe ×1 at 0.0149 0.3901 0.8053
Fe ×1 at 0.0244 0.8079 0.6171
Fe ×1 at 0.0223 0.2123 0.4097
Fe ×1 at 0.0120 0.6119 0.1928
Fe ×1 at 0.9749 0.9992 0.0012
O ×1 at 0.1888 0.2141 0.9819
O ×1 at 0.2054 0.0475 0.5813
O ×1 at 0.1888 0.4625 0.3623
O ×1 at 0.1972 0.6282 0.7856
O ×1 at 0.1802 0.8406 0.1711
O ×1 at 0.3097 0.3521 0.6669
O ×1 at 0.3040 0.5220 0.0790
O ×1 at 0.3047 0.1370 0.2775
O ×1 at 0.3073 0.7439 0.4752
O ×1 at 0.6974 0.8581 0.7234
O ×1 at 0.6969 0.2846 0.5114
O ×1 at 0.6828 0.6713 0.3223
O ×1 at 0.6804 0.0575 0.1314
O ×1 at 0.6930 0.4356 0.9313
O ×1 at 0.8091 0.1475 0.8274
O ×1 at 0.8118 0.7596 0.0255
F ×1 at 0.3070 0.9312 0.8813
F ×1 at 0.8050 0.5665 0.6218
F ×1 at 0.8074 0.9683 0.4249
F ×1 at 0.8046 0.3688 0.2199
Volume 152.3 Å³ per formula unit, formation energy -1.572 eV/atom

---

### Fe4O3F5
Space group Pmmn (No. 59), 24 atoms in the conventional cell, origin choice 2
Cell: a = 6.064 Å, b = 6.830 Å, c = 6.371 Å
Fe ×2 at 0.7500 0.7500 0.7707
Fe ×2 at 0.2500 0.7500 0.7340
Fe ×4 at 0.4888 0.7500 0.2340
O ×2 at 0.2500 0.7500 0.4404
O ×2 at 0.7500 0.7500 0.0677
O ×2 at 0.2500 0.7500 0.0363
F ×8 at 0.0085 0.5488 0.7411
F ×2 at 0.7500 0.7500 0.4579
Volume 131.9 Å³ per formula unit, formation energy -2.155 eV/atom

---

### Fe6O7F6
Space group C2/m (No. 12), 38 atoms in the conventional cell
Cell: a = 14.869 Å, b = 3.716 Å, c = 9.258 Å, β = 99.05 °
Fe ×4 at 0.8907 0.0000 0.3984
Fe ×4 at 0.8292 0.0000 0.0630
Fe ×4 at 0.7596 0.0000 0.7284
O ×2 at 0.0000 0.0000 0.5000
O ×4 at 0.6326 0.0000 0.6169
O ×4 at 0.7725 0.0000 0.2642
O ×4 at 0.7043 0.0000 0.9274
F ×4 at 0.8266 0.0000 0.5738
F ×4 at 0.9364 0.0000 0.2006
F ×4 at 0.8701 0.0000 0.8762
Volume 252.6 Å³ per formula unit, formation energy -1.825 eV/atom